Crystal structure (calculated, ±3 kJ/mol per atom)

Cr5Bi6Se16
Space group P-1 (No. 2), 27 atoms in the conventional cell
Cell: a = 6.177 Å, b = 9.459 Å, c = 11.512 Å, α = 84.28 °, β = 85.00 °, γ = 71.78 °
Cr ×2 at 0.3005 0.9018 0.0028
Cr ×1 at 0.5000 0.5000 0.0000
Cr ×2 at 0.0997 0.2995 0.9977
Bi ×2 at 0.8225 0.9915 0.3505
Bi ×2 at 0.1795 0.3196 0.3507
Bi ×2 at 0.5420 0.6433 0.3281
Se ×2 at 0.6251 0.8834 0.1281
Se ×2 at 0.8173 0.4909 0.1265
Se ×2 at 0.2244 0.6871 0.1232
Se ×2 at 0.0159 0.0883 0.1209
Se ×2 at 0.4194 0.2851 0.1200
Se ×2 at 0.9529 0.6709 0.4004
Se ×2 at 0.7318 0.9942 0.6020
Se ×2 at 0.6003 0.3330 0.4119
Volume 634.7 Å³ per formula unit, formation energy -1254 kJ/mol